Crystal structures (computed, ±0.05 eV/atom)

CoV2O4
Space group C2/m (No. 12), 28 atoms in the conventional cell
Cell: a = 10.276 Å, b = 5.923 Å, c = 5.926 Å, β = 125.18 °
V ×2 at 0.5000 0.0000 0.0000; neighbours 6 O at 2.01–2.03 Å
V ×4 at 0.7500 0.7500 0.5000; neighbours 6 O at 2.01 Å
V ×2 at 0.5000 0.0000 0.5000; neighbours 6 O at 2.00–2.02 Å
Co ×4 at 0.6251 0.5000 0.8752; neighbours 4 O at 1.96 Å
O ×4 at 0.2587 0.0000 0.7366; neighbours 1 Co at 1.96 Å, 3 V at 2.01–2.03 Å
O ×8 at 0.4895 0.2296 0.7412; neighbours 1 Co at 1.97 Å, 3 V at 2.01 Å
O ×4 at 0.2621 0.0000 0.2808; neighbours 1 Co at 1.96 Å, 3 V at 2.00–2.02 Å
Volume 73.7 Å³ per formula unit, formation energy -2.230 eV/atom

---

KNa3Al12H24S8O56
Space group P2/m (No. 10), 104 atoms in the conventional cell
Cell: a = 11.808 Å, b = 6.957 Å, c = 12.051 Å, β = 109.88 °
K ×1 at 0.0000 0.5000 0.0000; neighbours 12 O at 2.80–2.82 Å
Na ×1 at 0.0000 0.0000 0.5000; neighbours 12 O at 2.75–2.80 Å
Na ×1 at 0.5000 0.5000 0.5000; neighbours 12 O at 2.73–2.79 Å
Na ×1 at 0.5000 0.0000 0.0000; neighbours 12 O at 2.70–2.79 Å
Al ×4 at 0.7450 0.7504 0.9985; neighbours 6 O at 1.87–1.95 Å
Al ×4 at 0.2503 0.7499 0.5001; neighbours 6 O at 1.87–1.94 Å
Al ×2 at 0.7487 0.0000 0.2496; neighbours 6 O at 1.87–1.94 Å
Al ×2 at 0.2539 0.5000 0.2518; neighbours 6 O at 1.87–1.95 Å
H ×4 at 0.1683 0.7050 0.6548; neighbours 1 O at 0.97 Å
H ×4 at 0.1721 0.2045 0.1556; neighbours 1 O at 0.97 Å
H ×4 at 0.6673 0.7043 0.1552; neighbours 1 O at 0.97 Å
H ×4 at 0.6670 0.2040 0.6534; neighbours 1 O at 0.97 Å
H ×2 at 0.1729 0.5000 0.8610; neighbours 1 O at 0.97 Å
H ×2 at 0.1675 0.0000 0.3589; neighbours 1 O at 0.97 Å
H ×2 at 0.6693 0.5000 0.3591; neighbours 1 O at 0.97 Å
H ×2 at 0.6649 0.0000 0.8578; neighbours 1 O at 0.97 Å
S ×2 at 0.5355 0.5000 0.8445; neighbours 4 O at 1.45–1.48 Å
S ×2 at 0.5391 0.0000 0.3470; neighbours 4 O at 1.45–1.48 Å
S ×2 at 0.0404 0.5000 0.3461; neighbours 4 O at 1.45–1.48 Å
S ×2 at 0.0425 0.0000 0.8484; neighbours 4 O at 1.45–1.48 Å
O ×4 at 0.2076 0.8125 0.6318; neighbours 1 H at 0.97 Å, 2 Al at 1.87 Å, 1 Na at 2.75 Å
O ×4 at 0.2139 0.3105 0.1344; neighbours 1 H at 0.97 Å, 2 Al at 1.87 Å, 1 K at 2.82 Å
O ×4 at 0.7044 0.8132 0.1309; neighbours 1 H at 0.97 Å, 2 Al at 1.87 Å, 1 Na at 2.72 Å
O ×4 at 0.7052 0.3126 0.6303; neighbours 1 H at 0.97 Å, 2 Al at 1.87 Å, 1 Na at 2.73 Å
O ×2 at 0.2143 0.5000 0.9456; neighbours 1 H at 0.97 Å, 2 Al at 1.87 Å, 1 K at 2.82 Å
O ×2 at 0.2071 0.0000 0.4437; neighbours 1 H at 0.97 Å, 2 Al at 1.87 Å, 1 Na at 2.75 Å
O ×2 at 0.7077 0.5000 0.4441; neighbours 1 H at 0.97 Å, 2 Al at 1.87 Å, 1 Na at 2.76 Å
O ×2 at 0.7019 0.0000 0.9430; neighbours 1 H at 0.97 Å, 2 Al at 1.87 Å, 1 Na at 2.70 Å
O ×4 at 0.9155 0.6732 0.5811; neighbours 1 S at 1.48 Å, 1 Al at 1.94 Å, 1 Na at 2.79 Å
O ×4 at 0.9114 0.1727 0.0791; neighbours 1 S at 1.48 Å, 1 Al at 1.95 Å, 1 K at 2.80 Å
O ×4 at 0.4202 0.6731 0.0828; neighbours 1 S at 1.48 Å, 1 Al at 1.94 Å, 1 Na at 2.77 Å
O ×4 at 0.4159 0.1730 0.5806; neighbours 1 S at 1.48 Å, 1 Al at 1.94 Å, 1 Na at 2.79 Å
O ×2 at 0.9127 0.5000 0.7530; neighbours 1 S at 1.48 Å, 1 Al at 1.95 Å, 1 K at 2.80 Å
O ×2 at 0.9141 0.0000 0.2531; neighbours 1 S at 1.48 Å, 1 Al at 1.94 Å, 1 Na at 2.80 Å
O ×2 at 0.4196 0.5000 0.2559; neighbours 1 S at 1.48 Å, 1 Al at 1.94 Å, 1 Na at 2.77 Å
O ×2 at 0.4165 0.0000 0.7536; neighbours 1 S at 1.48 Å, 1 Al at 1.94 Å, 1 Na at 2.79 Å
O ×2 at 0.4047 0.5000 0.8005; neighbours 1 S at 1.45 Å
O ×2 at 0.4084 0.0000 0.3038; neighbours 1 S at 1.45 Å
O ×2 at 0.9097 0.5000 0.3011; neighbours 1 S at 1.45 Å
O ×2 at 0.9118 0.0000 0.8062; neighbours 1 S at 1.45 Å
Volume 931.0 Å³ per formula unit, formation energy -2.105 eV/atom

---

Ca3Cr2N4
Space group Pnna (No. 52), 36 atoms in the conventional cell
Cell: a = 5.619 Å, b = 9.724 Å, c = 8.989 Å
Ca ×8 at 0.6137 0.6553 0.9150; neighbours 6 N at 2.36–3.09 Å
Ca ×4 at 0.7500 0.0000 0.9035; neighbours 6 N at 2.53–2.73 Å
Cr ×4 at 0.7500 0.0000 0.2355; neighbours 4 N at 1.87 Å, 2 Cr at 2.49 Å
Cr ×4 at 0.6543 0.7500 0.2500; neighbours 4 N at 1.94–1.97 Å, 2 Cr at 2.49 Å
N ×8 at 0.8796 0.8537 0.1258; neighbours 2 Cr at 1.88–1.97 Å, 5 Ca at 2.36–3.09 Å
N ×8 at 0.5030 0.9103 0.3367; neighbours 2 Cr at 1.87–1.94 Å, 4 Ca at 2.39–2.73 Å
Volume 122.8 Å³ per formula unit, formation energy -0.809 eV/atom

---

IrSn
Space group P6_3/mmc (No. 194), 4 atoms in the conventional cell
Cell: a = 3.961 Å, c = 5.597 Å
Sn ×2 at 0.6667 0.3333 0.7500; neighbours 6 Ir at 2.68 Å
Ir ×2 at 0.0000 0.0000 0.5000; neighbours 6 Sn at 2.68 Å, 2 Ir at 2.80 Å
Volume 38.0 Å³ per formula unit, formation energy -0.232 eV/atom
Same arrangement of atoms: PtSb, PtSn, PdSb, CrAs

---

Li7Ge2
Space group Cmmm (No. 65), 36 atoms in the conventional cell
Cell: a = 9.149 Å, b = 13.101 Å, c = 4.471 Å
Li ×8 at 0.1579 0.6580 0.0000; neighbours 9 Li at 2.52–3.14 Å, 3 Ge at 2.68–2.70 Å
Li ×2 at 0.0000 0.0000 0.5000; neighbours 4 Ge at 2.64 Å, 10 Li at 2.69–3.19 Å
Li ×2 at 0.0000 0.5000 0.0000; neighbours 8 Li at 2.52–2.67 Å
Li ×4 at 0.8397 0.5000 0.5000; neighbours 10 Li at 2.54–3.11 Å, 4 Ge at 2.77–2.81 Å
Li ×4 at 0.0000 0.1732 0.0000; neighbours 10 Li at 2.64–3.19 Å, 4 Ge at 2.67–2.95 Å
Li ×8 at 0.6831 0.6602 0.5000; neighbours 7 Li at 2.54–2.80 Å, 4 Ge at 2.69–3.08 Å
Ge ×4 at 0.3467 0.5000 0.0000; neighbours 12 Li at 2.64–3.08 Å, 1 Ge at 2.81 Å
Ge ×4 at 0.0000 0.6796 0.5000; neighbours 12 Li at 2.68–2.95 Å
Volume 134.0 Å³ per formula unit, formation energy -0.328 eV/atom

---

Na2LaTaSiP2O12
Space group Cc (No. 9), 228 atoms in the conventional cell
Cell: a = 15.689 Å, b = 9.257 Å, c = 22.299 Å, β = 90.20 °
Na ×4 at 0.8110 0.8348 0.7673; neighbours 7 O at 2.22–2.85 Å
Na ×4 at 0.6730 0.2993 0.4001; neighbours 8 O at 2.40–3.01 Å
Na ×4 at 0.3546 0.3453 0.0960; neighbours 6 O at 2.24–2.96 Å
Na ×4 at 0.8871 0.9346 0.4874; neighbours 6 O at 2.24–2.89 Å
Na ×4 at 0.2157 0.9421 0.1494; neighbours 6 O at 2.25–2.85 Å
Na ×4 at 0.6966 0.2469 0.8007; neighbours 6 O at 2.31–2.50 Å
La ×4 at 0.5029 0.4441 0.6554; neighbours 8 O at 2.23–3.34 Å
La ×4 at 0.3549 0.9784 0.2982; neighbours 7 O at 2.28–2.95 Å
La ×4 at 0.6645 0.0192 0.9655; neighbours 6 O at 2.22–2.46 Å
Ta ×4 at 0.0080 0.9946 0.3552; neighbours 6 O at 1.89–2.08 Å
Ta ×4 at 0.3449 0.0003 0.0203; neighbours 6 O at 1.90–2.05 Å
Ta ×4 at 0.6644 0.9900 0.6833; neighbours 6 O at 1.88–2.15 Å
Si ×4 at 0.6367 0.6778 0.7528; neighbours 4 O at 1.58–1.68 Å
Si ×4 at 0.3568 0.7192 0.4170; neighbours 4 O at 1.59–1.67 Å
Si ×4 at 0.8015 0.1806 0.0872; neighbours 4 O at 1.57–1.68 Å
P ×4 at 0.8507 0.1266 0.7488; neighbours 4 O at 1.49–1.58 Å
P ×4 at 0.5216 0.2077 0.7647; neighbours 4 O at 1.49–1.58 Å
P ×4 at 0.1938 0.1051 0.4116; neighbours 4 O at 1.50–1.57 Å
P ×4 at 0.4651 0.1777 0.4203; neighbours 4 O at 1.48–1.58 Å
P ×4 at 0.5179 0.1506 0.0817; neighbours 4 O at 1.49–1.60 Å
P ×4 at 0.6859 0.7291 0.0776; neighbours 4 O at 1.49–1.58 Å
O ×4 at 0.8922 0.0963 0.6900; neighbours 1 P at 1.49 Å, 1 Na at 2.24 Å, 1 La at 2.37 Å
O ×4 at 0.4430 0.2433 0.7264; neighbours 1 P at 1.53 Å, 1 Na at 2.42 Å, 2 La at 2.62–2.95 Å
O ×4 at 0.5893 0.6052 0.6982; neighbours 1 Si at 1.58 Å, 1 La at 2.23 Å, 1 Na at 2.31 Å
O ×4 at 0.5846 0.3585 0.3154; neighbours 1 Si at 1.65 Å, 1 Ta at 1.96 Å, 1 Na at 2.40 Å
O ×4 at 0.5508 0.6459 0.2946; neighbours 1 P at 1.58 Å, 1 Ta at 2.06 Å, 1 Na at 2.50 Å, 1 La at 3.30 Å
O ×4 at 0.9048 0.9492 0.2997; neighbours 1 P at 1.58 Å, 1 Ta at 2.08 Å, 1 Na at 2.58 Å
O ×4 at 0.2338 0.0494 0.3550; neighbours 1 P at 1.50 Å, 2 Na at 2.31–2.70 Å, 1 La at 2.38 Å
O ×4 at 0.3150 0.7788 0.3569; neighbours 1 Si at 1.59 Å, 2 Na at 2.26–2.44 Å, 1 La at 2.35 Å
O ×4 at 0.4073 0.1221 0.3730; neighbours 1 P at 1.48 Å, 1 La at 2.28 Å
O ×4 at 0.4203 0.8504 0.9825; neighbours 1 P at 1.58 Å, 1 Ta at 2.01 Å, 1 Na at 2.69 Å
O ×4 at 0.3767 0.1450 0.9640; neighbours 1 Si at 1.67 Å, 1 Ta at 1.90 Å
O ×4 at 0.2433 0.9465 0.9681; neighbours 1 P at 1.55 Å, 1 Ta at 2.03 Å, 1 Na at 3.01 Å
O ×4 at 0.5651 0.1351 0.0242; neighbours 1 P at 1.49 Å, 1 La at 2.30 Å
O ×4 at 0.6492 0.7911 0.0214; neighbours 1 P at 1.49 Å, 1 La at 2.46 Å, 1 Na at 2.86 Å
O ×4 at 0.7542 0.1221 0.0299; neighbours 1 Si at 1.57 Å, 1 La at 2.22 Å, 1 Na at 2.35 Å
O ×4 at 0.7451 0.8608 0.6486; neighbours 1 Si at 1.68 Å, 1 Ta at 1.91 Å, 2 Na at 2.84 Å
O ×4 at 0.7074 0.1480 0.6241; neighbours 1 P at 1.58 Å, 1 Ta at 2.08 Å, 1 Na at 2.40 Å
O ×4 at 0.5713 0.9307 0.6330; neighbours 1 P at 1.60 Å, 1 Ta at 1.92 Å
O ×4 at 0.8928 0.8971 0.5901; neighbours 1 Si at 1.60 Å, 1 La at 2.30 Å, 2 Na at 2.32–2.46 Å
O ×4 at 0.1305 0.8820 0.6081; neighbours 1 P at 1.51 Å, 1 Na at 2.30 Å, 1 La at 2.34 Å
O ×4 at 0.4961 0.6971 0.5978; neighbours 1 P at 1.49 Å, 1 Na at 2.25 Å, 1 La at 2.67 Å
O ×4 at 0.1036 0.0312 0.4135; neighbours 1 P at 1.57 Å, 1 Ta at 2.01 Å, 1 Na at 2.43 Å
O ×4 at 0.4460 0.6360 0.3975; neighbours 1 Si at 1.66 Å, 1 Ta at 1.89 Å, 1 Na at 2.89 Å
O ×4 at 0.4678 0.3479 0.4131; neighbours 1 P at 1.58 Å, 1 Ta at 1.98 Å, 1 Na at 2.24 Å
O ×4 at 0.2351 0.8696 0.2500; neighbours 1 Si at 1.61 Å, 2 Na at 2.27–2.36 Å, 1 La at 2.38 Å
O ×4 at 0.5043 0.9062 0.3103; neighbours 1 P at 1.49 Å, 1 La at 2.45 Å
O ×4 at 0.3345 0.2160 0.2606; neighbours 1 P at 1.50 Å, 1 Na at 2.37 Å, 1 La at 2.38 Å
O ×4 at 0.4341 0.0584 0.0773; neighbours 1 P at 1.57 Å, 1 Ta at 1.96 Å, 1 Na at 2.96 Å
O ×4 at 0.2729 0.1509 0.0647; neighbours 1 P at 1.57 Å, 1 Ta at 2.05 Å, 2 Na at 2.32–2.85 Å
O ×4 at 0.3090 0.8575 0.0816; neighbours 1 Si at 1.65 Å, 1 Ta at 1.98 Å, 1 Na at 2.25 Å
O ×4 at 0.5558 0.8728 0.9189; neighbours 1 P at 1.50 Å, 1 La at 2.41 Å, 1 Na at 2.47 Å
O ×4 at 0.7967 0.8945 0.9494; neighbours 1 Si at 1.59 Å, 2 Na at 2.28–2.86 Å, 1 La at 2.40 Å
O ×4 at 0.6840 0.2331 0.9074; neighbours 1 P at 1.51 Å, 1 La at 2.39 Å, 1 Na at 2.39 Å
O ×4 at 0.7601 0.0536 0.7473; neighbours 1 P at 1.57 Å, 1 Ta at 2.15 Å, 2 Na at 2.22–2.37 Å
O ×4 at 0.5973 0.1639 0.7227; neighbours 1 P at 1.57 Å, 1 Ta at 2.12 Å, 1 Na at 2.45 Å, 1 La at 3.34 Å
O ×4 at 0.6364 0.8583 0.7443; neighbours 1 Si at 1.68 Å, 1 Ta at 1.88 Å, 1 Na at 2.79 Å
Volume 269.9 Å³ per formula unit, formation energy -2.880 eV/atom

---

Li4Mn5FeP6O24
Space group P1 (No. 1), 40 atoms in the conventional cell
Cell: a = 8.260 Å, b = 8.406 Å, c = 8.556 Å, α = 116.99 °, β = 92.53 °, γ = 118.86 °
Li ×1 at 0.9108 0.1348 0.3878; neighbours 5 O at 1.96–2.22 Å
Li ×1 at 0.1122 0.8849 0.6118; neighbours 5 O at 1.95–2.21 Å
Li ×1 at 0.7459 0.4716 0.8968; neighbours 4 O at 1.95–1.98 Å
Li ×1 at 0.3368 0.2175 0.2885; neighbours 4 O at 2.01–2.22 Å
Mn ×1 at 0.9331 0.9150 0.9229; neighbours 6 O at 2.10–2.58 Å
Mn ×1 at 0.6498 0.6986 0.3468; neighbours 6 O at 2.10–2.49 Å
Mn ×1 at 0.4990 0.9912 0.4811; neighbours 6 O at 2.08–2.59 Å
Mn ×1 at 0.8450 0.2960 0.1449; neighbours 6 O at 1.86–2.23 Å
Mn ×1 at 0.3740 0.3650 0.6932; neighbours 5 O at 2.04–2.30 Å
Fe ×1 at 0.1648 0.7020 0.8537; neighbours 6 O at 1.90–2.14 Å
P ×1 at 0.2418 0.5430 0.4591; neighbours 4 O at 1.53–1.54 Å
P ×1 at 0.9623 0.2016 0.7526; neighbours 4 O at 1.53 Å
P ×1 at 0.5847 0.8036 0.0466; neighbours 4 O at 1.52–1.56 Å
P ×1 at 0.4337 0.1916 0.9653; neighbours 4 O at 1.52–1.57 Å
P ×1 at 0.0360 0.7898 0.2410; neighbours 4 O at 1.51–1.56 Å
P ×1 at 0.7545 0.4670 0.5375; neighbours 4 O at 1.51–1.57 Å
O ×1 at 0.1142 0.1534 0.6972; neighbours 1 P at 1.53 Å, 1 Li at 2.02 Å, 1 Mn at 2.04 Å
O ×1 at 0.6233 0.6296 0.9350; neighbours 1 P at 1.54 Å, 1 Li at 1.96 Å, 2 Mn at 2.12–2.58 Å
O ×1 at 0.2329 0.3613 0.4713; neighbours 1 P at 1.54 Å, 2 Li at 2.01–2.22 Å, 1 Mn at 2.16 Å
O ×1 at 0.1103 0.4342 0.2607; neighbours 1 P at 1.54 Å, 1 Mn at 1.86 Å
O ×1 at 0.1737 0.6571 0.6083; neighbours 1 P at 1.53 Å, 1 Fe at 1.97 Å, 1 Li at 2.19 Å
O ×1 at 0.4485 0.7143 0.4865; neighbours 1 P at 1.53 Å, 2 Mn at 2.11–2.18 Å
O ×1 at 0.8893 0.1210 0.8804; neighbours 1 P at 1.53 Å, 2 Mn at 2.10–2.23 Å
O ×1 at 0.7907 0.0876 0.5776; neighbours 1 P at 1.54 Å, 1 Li at 2.03 Å, 2 Mn at 2.12–2.49 Å
O ×1 at 0.5741 0.1525 0.0391; neighbours 1 P at 1.53 Å, 1 Mn at 1.87 Å
O ×1 at 0.5376 0.8179 0.2200; neighbours 1 P at 1.52 Å, 2 Mn at 2.19 Å
O ×1 at 0.2189 0.9878 0.8884; neighbours 1 P at 1.57 Å, 1 Li at 2.09 Å, 1 Fe at 2.09 Å, 1 Mn at 2.21 Å
O ×1 at 0.8934 0.5402 0.1296; neighbours 1 P at 1.55 Å, 1 Mn at 1.96 Å, 1 Li at 1.96 Å
O ×1 at 0.0547 0.4443 0.8543; neighbours 1 P at 1.53 Å, 1 Fe at 1.90 Å
O ×1 at 0.7872 0.0156 0.1082; neighbours 1 P at 1.56 Å, 2 Mn at 2.03–2.15 Å, 1 Li at 2.09 Å
O ×1 at 0.4803 0.2154 0.8019; neighbours 1 P at 1.54 Å, 1 Li at 1.95 Å, 2 Mn at 2.30–2.59 Å
O ×1 at 0.4171 0.7491 0.9063; neighbours 1 P at 1.52 Å, 1 Fe at 1.91 Å
O ×1 at 0.2045 0.8779 0.4039; neighbours 1 P at 1.52 Å, 1 Li at 1.95 Å, 1 Mn at 2.08 Å
O ×1 at 0.1213 0.8631 0.1085; neighbours 1 P at 1.56 Å, 1 Fe at 2.14 Å, 1 Li at 2.21 Å, 1 Mn at 2.49 Å
O ×1 at 0.5371 0.3082 0.5099; neighbours 1 P at 1.56 Å, 1 Li at 2.03 Å, 2 Mn at 2.15–2.42 Å
O ×1 at 0.8112 0.3275 0.4026; neighbours 1 P at 1.51 Å, 1 Li at 2.10 Å, 1 Mn at 2.15 Å
O ×1 at 0.8730 0.5870 0.7480; neighbours 1 P at 1.57 Å, 1 Li at 1.98 Å, 1 Fe at 2.08 Å, 1 Mn at 2.23 Å
O ×1 at 0.7912 0.6516 0.5166; neighbours 1 P at 1.53 Å, 1 Mn at 2.11 Å, 1 Li at 2.21 Å
O ×1 at 0.4407 0.3753 0.1307; neighbours 1 P at 1.52 Å, 1 Mn at 2.10 Å, 1 Li at 2.22 Å
O ×1 at 0.9132 0.8777 0.3083; neighbours 1 P at 1.51 Å, 1 Li at 1.96 Å, 1 Mn at 2.11 Å
Volume 436.5 Å³ per formula unit, formation energy -2.448 eV/atom

---

LiLaHfTiO6
Space group F-43m (No. 216), 40 atoms in the conventional cell
Cell: a = 7.914 Å
Li ×4 at 0.5000 0.0000 0.0000
La ×4 at 0.5000 0.0000 0.5000; neighbours 12 O at 2.80 Å
Hf ×4 at 0.2500 0.7500 0.7500; neighbours 6 O at 2.03 Å
Ti ×4 at 0.2500 0.2500 0.7500; neighbours 6 O at 1.92 Å
O ×24 at 0.5070 0.7500 0.7500; neighbours 1 Ti at 1.92 Å, 1 Hf at 2.03 Å, 2 La at 2.80 Å
Volume 123.9 Å³ per formula unit, formation energy -3.321 eV/atom
Same arrangement of atoms: BaYSnNbO6